Polymorphs of CsMg6Cr (computed, from a machine-learned potential, ±5 kJ/mol)

1) Pm, 260.2 Å³ per formula unit, relative energy 43.1 kJ/mol
   Cs: 9 Mg at 3.86–4.42 Å, 2 Cr at 4.36 Å, 4 Cs at 5.00–5.38 Å
   Mg: 2 Cr at 2.94 Å, 7 Mg at 2.96–3.21 Å, 1 Cs at 3.86 Å
   Mg: 8 Mg at 2.96–3.22 Å, 2 Cr at 3.00 Å
   Mg: 7 Mg at 3.04–3.22 Å, 2 Cs at 3.88–4.37 Å
   Mg: 9 Mg at 2.96–3.21 Å, 2 Cr at 3.04–3.19 Å
   Mg: 1 Cr at 2.98 Å, 6 Mg at 3.00–3.19 Å, 2 Cs at 4.22 Å
   Mg: 3 Mg at 2.96–3.03 Å, 2 Cr at 3.00–3.04 Å, 4 Cs at 4.12–4.42 Å
   Cr: 9 Mg at 2.94–3.19 Å, 2 Cs at 4.36 Å
2) P4/mmm, 215.3 Å³ per formula unit, relative energy 0.0 kJ/mol
   Cs: 2 Cs at 3.33 Å, 12 Mg at 3.77–4.02 Å
   Mg: 10 Mg at 3.33 Å, 2 Cs at 4.02 Å
   Mg: 2 Cr at 2.85 Å, 8 Mg at 3.27–3.34 Å, 2 Cs at 3.77 Å
   Cr: 8 Mg at 2.85 Å, 2 Cr at 3.33 Å

Polymorphs of CsMg6Nb

a) P-6m2, 198.2 Å³ per formula unit, relative energy 89.2 kJ/mol
   Cs: 12 Mg at 3.31 Å, 6 Nb at 4.63 Å, 2 Cs at 5.21 Å
   Mg: 6 Mg at 3.01–3.25 Å, 2 Nb at 3.13 Å, 2 Cs at 3.32 Å
   Mg: 6 Mg at 3.09–3.25 Å, 2 Cs at 3.31 Å, 2 Nb at 3.32 Å
   Nb: 12 Mg at 3.13–3.32 Å, 6 Cs at 4.63 Å

b) P1, 219.2 Å³ per formula unit, relative energy 0.0 kJ/mol
   Cs: 2 Cs at 3.21 Å, 12 Mg at 3.62–4.80 Å, 1 Nb at 5.09 Å
   Mg: 10 Mg at 3.01–3.41 Å, 3 Cs at 3.78–4.75 Å
   Mg: 2 Nb at 3.09 Å, 4 Mg at 3.12–3.22 Å, 2 Cs at 4.09–4.18 Å
   Mg: 6 Mg at 2.91–3.21 Å, 2 Nb at 2.94 Å, 2 Cs at 3.75–3.84 Å
   Mg: 6 Mg at 2.90–3.41 Å, 2 Nb at 3.23–3.26 Å, 1 Cs at 3.86 Å
   Mg: 6 Mg at 2.90–3.21 Å, 2 Nb at 2.99 Å, 2 Cs at 3.69–4.80 Å
   Mg: 2 Nb at 2.90 Å, 6 Mg at 2.99–3.22 Å, 2 Cs at 3.62–3.70 Å
   Nb: 10 Mg at 2.90–3.26 Å, 2 Nb at 3.21 Å, 1 Cs at 5.09 Å

Polymorphs of CsMg6SbO8 (±2 kcal/mol)

a) P1, 205.3 Å³ per formula unit, relative energy 0.0 kcal/mol
   Cs: 5 O at 3.03–3.32 Å, 4 Sb at 3.49 Å
   Mg: 5 to 6 O at 1.94–2.38 Å
   Sb: 5 O at 2.09–2.19 Å, 4 Cs at 3.49 Å
   O: 1 to 6 Mg at 1.94–2.38 Å, 0 to 2 Cs at 3.03–3.32 Å, 0 to 2 Sb at 2.09–2.19 Å
b) P1, 220.7 Å³ per formula unit, relative energy 42.9 kcal/mol
   Cs: 10 O at 2.81–3.85 Å
   Mg: 4 to 5 O at 1.90–2.36 Å
   Sb: 4 O at 1.96–2.11 Å
   O: 0 to 1 Sb at 1.96–2.11 Å, 2 to 4 Mg at 1.90–2.36 Å, 0 to 2 Cs at 2.81–3.85 Å

Polymorphs of CsMg6Si (±5 kJ/mol)

A) Amm2, 263.5 Å³ per formula unit, relative energy 18.9 kJ/mol; a = 4.744 Å, b = 6.148 Å, c = 18.072 Å
   Cs (0.500, 0.500, 0.204): 8 Mg at 3.99–4.50 Å, 2 Si at 4.02 Å, 2 Cs at 4.74 Å
   Mg (0.500, 0.246, 0.437): 1 Si at 2.72 Å, 8 Mg at 2.98–3.12 Å, 1 Cs at 4.50 Å
   Mg (0.000, 0.750, 0.048): 2 Si at 2.83 Å, 6 Mg at 3.07–3.37 Å, 2 Cs at 3.99 Å
   Mg (0.000, 0.000, 0.383): 8 Mg at 2.98–3.35 Å
   Mg (0.000, 0.500, 0.382): 8 Mg at 3.01–3.37 Å, 2 Cs at 4.00 Å
   Si (0.500, 0.000, 0.061): 6 Mg at 2.72–2.83 Å, 2 Cs at 4.02 Å

B) P1, 225.0 Å³ per formula unit, relative energy 0.0 kJ/mol; a = 4.104 Å, b = 6.398 Å, c = 8.691 Å, α = 99.7 °, β = 90.5 °, γ = 90.1 °
   Cs (0.509, 0.289, 0.558): 12 Mg at 3.46–4.21 Å, 2 Si at 3.55 Å, 2 Cs at 4.10 Å
   Mg (0.997, 0.598, 0.935): 8 Mg at 3.07–3.30 Å, 2 Cs at 4.04–4.12 Å
   Mg (0.996, 0.109, 0.915): 1 Si at 2.67 Å, 8 Mg at 3.07–3.30 Å, 2 Cs at 4.01–4.09 Å
   Mg (0.005, 0.764, 0.371): 1 Si at 2.87 Å, 4 Mg at 3.17–3.46 Å, 4 Cs at 4.03–4.21 Å
   Mg (0.501, 0.892, 0.124): 2 Si at 2.63 Å, 9 Mg at 3.07–3.50 Å, 1 Cs at 4.18 Å
   Mg (0.502, 0.391, 0.155): 2 Si at 2.75 Å, 8 Mg at 3.16–3.46 Å, 1 Cs at 3.66 Å
   Mg (0.488, 0.822, 0.716): 5 Mg at 3.07–3.50 Å, 2 Cs at 3.46–3.49 Å
   Si (0.003, 0.135, 0.225): 6 Mg at 2.63–2.87 Å, 2 Cs at 3.55 Å

Polymorphs of CsMg6WO8 (±7 meV/atom)

A) P1, 210.6 Å³ per formula unit, relative energy 170 meV/atom
   Cs: 5 O at 2.73–3.68 Å
   Mg: 5 to 6 O at 1.91–2.39 Å
   W: 6 O at 2.03–2.25 Å
   O: 3 to 6 Mg at 1.91–2.39 Å, 0 to 2 W at 2.03–2.25 Å, 0 to 2 Cs at 2.73–3.68 Å
B) Cm, 201.4 Å³ per formula unit, relative energy 0 meV/atom
   Cs: 6 O at 3.03–3.91 Å
   Mg: 5 to 6 O at 2.01–2.29 Å
   W: 5 O at 2.02–2.30 Å
   O: 1 to 6 Mg at 2.01–2.29 Å, 0 to 2 Cs at 3.03–3.91 Å, 0 to 2 W at 2.02–2.30 Å

Polymorphs of CsMg6Y

A) Amm2, 232.3 Å³ per formula unit, energy above the lowest 124 meV/atom
   Cs: 12 Mg at 3.32–4.19 Å, 2 Y at 3.73 Å, 2 Cs at 5.49 Å
   Y: 10 Mg at 3.24–3.64 Å, 2 Cs at 3.73 Å
   Mg: 6 to 10 Mg at 3.02–3.52 Å, 0 to 2 Y at 3.24–3.64 Å, 2 Cs at 3.32–4.19 Å
B) Pm, 241.1 Å³ per formula unit, energy above the lowest 0 meV/atom
   Cs: 2 Cs at 3.39 Å, 12 Mg at 3.67–4.59 Å, 3 Y at 3.80–5.12 Å
   Y: 8 Mg at 3.25–3.37 Å, 2 Y at 3.39 Å, 3 Cs at 3.80–5.12 Å
   Mg: 6 to 11 Mg at 3.01–3.50 Å, 1 to 4 Cs at 3.67–4.59 Å, 0 to 2 Y at 3.25–3.37 Å